Relaxed crystal structures (computed, from a machine-learned potential, ±0.03 eV per atom)

CoTe2O5
Space group Pbcn (No. 60), 32 atoms in the conventional cell
Cell: a = 7.245 Å, b = 10.626 Å, c = 5.977 Å
Co ×4 at 0.0000 0.5599 0.7500
Te ×8 at 0.1317 0.8462 0.9895
O ×4 at 0.0000 0.9401 0.7500
O ×8 at 0.1515 0.5636 0.4507
O ×8 at 0.1908 0.7079 0.8109
Volume 115.0 Å³ per formula unit, formation energy -9.53 eV per formula unit

Co3TeO8
Space group R-3m (No. 166), 36 atoms in the conventional cell
Cell: a = 5.747 Å, c = 13.272 Å
Co ×9 at 0.8333 0.1667 0.6667
Te ×3 at 0.3333 0.6667 0.6667
O ×6 at 0.0000 0.0000 0.2672
O ×18 at 0.6698 0.8349 0.5932
Volume 126.5 Å³ per formula unit, formation energy -12.82 eV per formula unit

CoTeO4
Space group P2/m (No. 10), 6 atoms in the conventional cell
Cell: a = 4.763 Å, b = 3.039 Å, c = 5.432 Å, β = 112.51 °
Co ×1 at 0.0000 0.5000 0.5000
Te ×1 at 0.0000 0.0000 0.0000
O ×2 at 0.1962 0.0000 0.7603
O ×2 at 0.2428 0.5000 0.2148
Volume 72.6 Å³ per formula unit, formation energy -6.49 eV per formula unit